# Crystal structures (computed, machine-learned potential, ±0.05 eV/atom)

### TiMoAs2
Space group Pmc2_1 (No. 26), 8 atoms in the conventional cell
Cell: a = 3.386 Å, b = 6.394 Å, c = 6.080 Å
Ti ×2 at 0.5000 0.5645 0.5056
Mo ×2 at 0.0000 0.9397 0.4916
As ×2 at 0.0000 0.3170 0.3053
As ×2 at 0.5000 0.1768 0.6975
Volume 65.8 Å³ per formula unit, formation energy -0.676 eV/atom

### Pt5ZnAs
Space group P4/mmm (No. 123), 7 atoms in the conventional cell
Cell: a = 3.905 Å, c = 7.031 Å
Zn ×1 at 0.5000 0.5000 0.0000
As ×1 at 0.0000 0.0000 0.5000
Pt ×4 at 0.0000 0.5000 0.2769
Pt ×1 at 0.0000 0.0000 0.0000
Volume 107.2 Å³ per formula unit, formation energy -0.311 eV/atom

### Cr3Sn2Sb3O16
Space group Cm (No. 8), 48 atoms in the conventional cell
Cell: a = 10.392 Å, b = 6.029 Å, c = 9.216 Å, β = 90.52 °
Cr ×4 at 0.0843 0.2526 0.2098
Cr ×2 at 0.6718 0.5000 0.7104
Sn ×2 at 0.1560 0.5000 0.4808
Sn ×2 at 0.8244 0.5000 0.0063
Sb ×2 at 0.3336 0.5000 0.2128
Sb ×4 at 0.9188 0.7481 0.7145
O ×4 at 0.0803 0.2486 0.6063
O ×2 at 0.0176 0.5000 0.3287
O ×2 at 0.1706 0.5000 0.1034
O ×2 at 0.4996 0.5000 0.3114
O ×2 at 0.5033 0.5000 0.8159
O ×4 at 0.2410 0.2796 0.3396
O ×2 at 0.6580 0.5000 0.1004
O ×2 at 0.3346 0.5000 0.6054
O ×4 at 0.7639 0.2830 0.8324
O ×2 at 0.8379 0.5000 0.5995
O ×4 at 0.9160 0.2427 0.0977
O ×2 at 0.9836 0.5000 0.8404
Volume 288.7 Å³ per formula unit, formation energy -1.815 eV/atom

### TiOF2
Space group Ama2 (No. 40), 16 atoms in the conventional cell
Cell: a = 7.717 Å, b = 5.449 Å, c = 5.447 Å
Ti ×4 at 0.7500 0.5347 0.4738
O ×4 at 0.7500 0.7486 0.2593
F ×4 at 0.2500 0.7508 0.2592
F ×4 at 0.0000 0.0000 0.0074
Volume 57.3 Å³ per formula unit, formation energy -3.411 eV/atom